# Relaxed crystal structures (calculated, from a machine-learned potential, ±0.05 eV per atom)

LiNiPO4
Space group Pnma (No. 62), 28 atoms in the conventional cell
Cell: a = 9.352 Å, b = 6.175 Å, c = 4.777 Å
Li ×4 at 0.5000 0.5000 0.0000; neighbours 6 O at 1.95–2.41 Å
Ni ×4 at 0.3570 0.2500 0.4636; neighbours 4 O at 1.97–2.01 Å
P ×4 at 0.3163 0.7500 0.4657; neighbours 4 O at 1.53–1.55 Å
O ×4 at 0.3359 0.7500 0.7854; neighbours 1 P at 1.54 Å, 1 Ni at 2.00 Å, 2 Li at 2.41 Å
O ×8 at 0.3898 0.5505 0.3413; neighbours 1 P at 1.53 Å, 1 Li at 1.95 Å, 1 Ni at 1.97 Å
O ×4 at 0.3444 0.2500 0.8845; neighbours 1 P at 1.55 Å, 1 Ni at 2.01 Å, 2 Li at 2.19 Å
Volume 69.0 Å³ per formula unit, formation energy -15.38 eV per formula unit

LiTi2P3O12
Space group P-1 (No. 2), 36 atoms in the conventional cell
Cell: a = 8.297 Å, b = 8.307 Å, c = 8.764 Å, α = 117.93 °, β = 90.06 °, γ = 119.64 °
Li ×2 at 0.0733 0.3822 0.1389; neighbours 5 O at 1.94–2.44 Å
Ti ×2 at 0.3621 0.7152 0.0635; neighbours 6 O at 1.87–2.04 Å
Ti ×2 at 0.8504 0.7166 0.5686; neighbours 6 O at 1.87–2.01 Å
P ×2 at 0.7531 0.2235 0.2514; neighbours 4 O at 1.51–1.55 Å
P ×2 at 0.0309 0.7809 0.2418; neighbours 4 O at 1.52–1.54 Å
P ×2 at 0.5325 0.4949 0.7454; neighbours 4 O at 1.51–1.54 Å
O ×2 at 0.1071 0.0044 0.2710; neighbours 1 P at 1.52 Å, 1 Ti at 1.90 Å
O ×2 at 0.5102 0.3474 0.1117; neighbours 1 P at 1.53 Å, 1 Ti at 1.88 Å
O ×2 at 0.5483 0.0178 0.1868; neighbours 1 P at 1.53 Å, 1 Ti at 1.87 Å
O ×2 at 0.7927 0.2742 0.1016; neighbours 1 P at 1.55 Å, 1 Ti at 1.99 Å, 1 Li at 2.00 Å
O ×2 at 0.8540 0.6110 0.0715; neighbours 1 P at 1.53 Å, 1 Li at 1.96 Å, 1 Ti at 2.04 Å
O ×2 at 0.3872 0.3622 0.5609; neighbours 1 P at 1.51 Å, 1 Ti at 1.90 Å
O ×2 at 0.9074 0.1856 0.2857; neighbours 1 P at 1.52 Å, 1 Ti at 1.93 Å, 1 Li at 2.44 Å
O ×2 at 0.7739 0.4143 0.4222; neighbours 1 P at 1.51 Å, 1 Ti at 1.94 Å
O ×2 at 0.1864 0.7292 0.2147; neighbours 1 P at 1.54 Å, 1 Ti at 1.98 Å, 1 Li at 2.27 Å
O ×2 at 0.9754 0.7787 0.4070; neighbours 1 P at 1.53 Å, 1 Ti at 1.87 Å
O ×2 at 0.5218 0.3373 0.7965; neighbours 1 P at 1.54 Å, 1 Ti at 1.88 Å
O ×2 at 0.2610 0.3716 0.2594; neighbours 1 P at 1.53 Å, 1 Li at 1.94 Å, 1 Ti at 2.01 Å
Volume 221.0 Å³ per formula unit, formation energy -50.74 eV per formula unit

HoCoSi2
Space group Cmcm (No. 63), 16 atoms in the conventional cell
Cell: a = 3.985 Å, b = 16.298 Å, c = 3.925 Å
Ho ×4 at 0.5000 0.3913 0.7500; neighbours 10 Si at 3.00–3.17 Å, 5 Co at 3.01–3.48 Å, 6 Ho at 3.92–4.05 Å
Co ×4 at 0.5000 0.1778 0.7500; neighbours 5 Si at 2.21–2.31 Å, 5 Ho at 3.01–3.48 Å
Si ×4 at 0.5000 0.2502 0.2500; neighbours 4 Co at 2.29–2.31 Å, 4 Ho at 3.02–3.05 Å
Si ×4 at 0.0000 0.4578 0.2500; neighbours 1 Co at 2.21 Å, 2 Si at 2.40 Å, 6 Ho at 3.00–3.17 Å
Volume 63.7 Å³ per formula unit, formation energy -3.09 eV per formula unit

TbVO4
Space group I4_1/amd (No. 141), 24 atoms in the conventional cell, origin choice 2
Cell: a = 7.152 Å, c = 6.296 Å
Tb ×4 at 0.0000 0.2500 0.8750; neighbours 8 O at 2.31–2.44 Å
V ×4 at 0.0000 0.7500 0.6250; neighbours 4 O at 1.71 Å
O ×16 at 0.0000 0.4336 0.2010; neighbours 1 V at 1.71 Å, 2 Tb at 2.31–2.44 Å
Volume 80.5 Å³ per formula unit, formation energy -19.15 eV per formula unit

BaIO5
Space group P-1 (No. 2), 14 atoms in the conventional cell
Cell: a = 4.433 Å, b = 7.864 Å, c = 9.231 Å, α = 79.24 °, β = 82.49 °, γ = 79.55 °
Ba ×2 at 0.1759 0.7347 0.9606; neighbours 8 O at 2.67–3.41 Å
I ×2 at 0.2335 0.4299 0.3421; neighbours 1 O at 1.98 Å
O ×2 at 0.2727 0.0699 0.8873; neighbours 1 O at 1.33 Å, 2 Ba at 2.69 Å
O ×2 at 0.3713 0.2219 0.8760; neighbours 1 O at 1.33 Å, 2 Ba at 2.69–2.77 Å
O ×2 at 0.2453 0.4183 0.1294; neighbours 1 I at 1.98 Å, 3 Ba at 2.67–2.72 Å
O ×2 at 0.1196 0.9657 0.3239; neighbours 1 O at 1.21 Å, 1 Ba at 3.41 Å
O ×2 at 0.6790 0.0662 0.5944; neighbours 1 O at 1.21 Å
Volume 154.7 Å³ per formula unit, formation energy -6.28 eV per formula unit

LiAsSe2
Space group P2_1 (No. 4), 8 atoms in the conventional cell
Cell: a = 5.561 Å, b = 5.502 Å, c = 5.626 Å, β = 93.37 °
Li ×2 at 0.7549 0.2540 0.5013; neighbours 6 Se at 2.75–2.84 Å
As ×2 at 0.7075 0.7728 0.0762; neighbours 3 Se at 2.33–2.50 Å
Se ×2 at 0.7292 0.2197 0.0033; neighbours 2 As at 2.46–2.50 Å, 2 Li at 2.80–2.84 Å
Se ×2 at 0.7492 0.7536 0.4897; neighbours 1 As at 2.33 Å, 4 Li at 2.75–2.81 Å
Volume 85.9 Å³ per formula unit, formation energy -2.56 eV per formula unit